Polymorphs of EuTa2O6 (calculated, machine-learned potential, ±6 kJ/mol)

A) Pnma, 116.8 Å³ per formula unit, energy above the lowest 0.0 kJ/mol
   Eu: 8 O at 2.52–2.66 Å
   Ta: 6 O at 1.90–2.12 Å
   O: 2 Ta at 1.94–2.12 Å, 2 Eu at 2.52–2.56 Å
   O: 2 Ta at 1.90–2.02 Å, 1 Eu at 2.62 Å
   O: 2 Ta at 1.97 Å, 1 Eu at 2.66 Å
   O: 2 Ta at 1.96 Å, 1 Eu at 2.58 Å
B) P4/mmm, 121.9 Å³ per formula unit, energy above the lowest 21.6 kJ/mol
   Eu: 12 O at 2.69–2.77 Å
   Ta: 6 O at 1.90–2.06 Å
   O: 2 Ta at 1.90 Å
   O: 2 Ta at 2.06 Å, 4 Eu at 2.77 Å
   O: 2 Ta at 1.97 Å, 2 Eu at 2.69 Å